# Relaxed crystal structures (computed, ±3 kJ/mol per atom)

### CuYF5
Space group I-4m2 (No. 119), 14 atoms in the conventional cell
Cell: a = 7.736 Å, c = 4.312 Å
Y ×2 at 0.0000 0.5000 0.7500; neighbours 6 F at 2.16 Å
Cu ×2 at 0.5000 0.5000 0.5000; neighbours 4 F at 1.88 Å
F ×8 at 0.2765 0.5000 0.6725; neighbours 1 Cu at 1.88 Å, 1 Y at 2.16 Å
F ×2 at 0.0000 0.5000 0.2500; neighbours 2 Y at 2.16 Å
Volume 129.0 Å³ per formula unit, formation energy -2163 kJ/mol

---

### CuZrF6
Space group I4/mmm (No. 139), 16 atoms in the conventional cell
Cell: a = 5.728 Å, c = 7.824 Å
Zr ×2 at 0.0000 0.0000 0.0000; neighbours 6 F at 1.99–2.02 Å
Cu ×2 at 0.5000 0.5000 0.0000; neighbours 6 F at 1.89–2.06 Å
F ×8 at 0.2540 0.7460 0.5000; neighbours 1 Zr at 1.99 Å, 1 Cu at 2.06 Å
F ×4 at 0.0000 0.0000 0.2584; neighbours 1 Cu at 1.89 Å, 1 Zr at 2.02 Å
Volume 128.3 Å³ per formula unit, formation energy -2426 kJ/mol
Same arrangement of atoms: NaMoF6

# Relaxed crystal structures (±0.05 eV/atom)

### CuZrF6
Space group P-1 (No. 2), 8 atoms in the conventional cell
Cell: a = 5.221 Å, b = 5.280 Å, c = 5.507 Å, α = 62.39 °, β = 89.85 °, γ = 61.74 °
Zr ×1 at 0.5000 0.0000 0.5000; neighbours 6 F at 1.98–2.02 Å
Cu ×1 at 0.0000 0.0000 0.0000; neighbours 6 F at 1.93–2.18 Å
F ×2 at 0.7606 0.8905 0.2487; neighbours 1 Cu at 1.93 Å, 1 Zr at 2.02 Å
F ×2 at 0.6224 0.5219 0.7371; neighbours 1 Zr at 1.98 Å, 1 Cu at 2.18 Å
F ×2 at 0.8550 0.8977 0.7569; neighbours 1 Cu at 1.93 Å, 1 Zr at 2.02 Å
Volume 113.8 Å³ per formula unit, formation energy -3.151 eV/atom

### Fe3Cu
Space group Fm-3m (No. 225), 16 atoms in the conventional cell
Cell: a = 5.737 Å
Fe ×8 at 0.2500 0.7500 0.7500; neighbours 10 Fe at 2.48–2.87 Å, 4 Cu at 2.48 Å
Fe ×4 at 0.5000 0.5000 0.5000; neighbours 8 Fe at 2.48 Å, 6 Cu at 2.87 Å
Cu ×4 at 0.0000 0.5000 0.5000; neighbours 14 Fe at 2.48–2.87 Å
Volume 47.2 Å³ per formula unit, formation energy 0.154 eV/atom
Same arrangement of atoms: Mn3Te, Yb3Re, K3Ta, Ba3Mn

### FeCu4
Space group R-3m (No. 166), 15 atoms in the conventional cell
Cell: a = 2.537 Å, c = 31.504 Å
Fe ×3 at 0.6667 0.3333 0.3333; neighbours 6 Fe at 2.54 Å, 6 Cu at 2.58 Å
Cu ×6 at 0.3333 0.6667 0.2660; neighbours 9 Cu at 2.54 Å, 3 Fe at 2.58 Å
Cu ×6 at 0.0000 0.0000 0.1997; neighbours 12 Cu at 2.54 Å
Volume 58.5 Å³ per formula unit, formation energy 0.068 eV/atom
Same arrangement of atoms: WPd4, Mg4Sc, Ag4In, Au4Hg

### Fe3Cu
Space group Cmmm (No. 65), 8 atoms in the conventional cell
Cell: a = 2.887 Å, b = 3.988 Å, c = 8.138 Å
Fe ×4 at 0.0000 0.0000 0.2472; neighbours 10 Fe at 2.46–2.89 Å, 4 Cu at 2.51–2.86 Å
Fe ×2 at 0.5000 0.0000 0.0000; neighbours 14 Fe at 2.46–2.89 Å
Cu ×2 at 0.0000 0.5000 0.5000; neighbours 6 Cu at 2.46–2.89 Å, 8 Fe at 2.51–2.86 Å
Volume 46.8 Å³ per formula unit, formation energy 0.070 eV/atom